Relaxed crystal structures (calculated, ±5 kJ/mol per atom)

KFeBr3
Space group Pnma (No. 62), 20 atoms in the conventional cell
Cell: a = 9.156 Å, b = 3.992 Å, c = 14.743 Å
K ×4 at 0.0604 0.2500 0.8270
Fe ×4 at 0.8371 0.2500 0.4464
Br ×4 at 0.7231 0.2500 0.2917
Br ×4 at 0.8265 0.2500 0.0066
Br ×4 at 0.0226 0.7500 0.3989
Volume 134.7 Å³ per formula unit, formation energy -629 kJ/mol

---

NaLi2GaF6
Space group Fm-3m (No. 225), 40 atoms in the conventional cell
Cell: a = 7.944 Å
Na ×4 at 0.0000 0.0000 0.0000
Li ×8 at 0.2500 0.2500 0.2500
Ga ×4 at 0.5000 0.0000 0.0000
F ×24 at 0.2342 0.0000 0.5000
Volume 125.4 Å³ per formula unit, formation energy -2732 kJ/mol

---

Sr2CuLa2RuO8
Space group P4/mmm (No. 123), 14 atoms in the conventional cell
Cell: a = 3.808 Å, c = 12.828 Å
Sr ×2 at 0.5000 0.5000 0.6414
La ×2 at 0.0000 0.0000 0.1414
Cu ×1 at 0.5000 0.5000 0.0000
Ru ×1 at 0.0000 0.0000 0.5000
O ×2 at 0.0000 0.0000 0.3356
O ×2 at 0.5000 0.5000 0.8232
O ×2 at 0.0000 0.5000 0.0000
O ×2 at 0.5000 0.0000 0.5000
Volume 186.0 Å³ per formula unit, formation energy -3485 kJ/mol
Same arrangement of atoms: Sr2CuLa2MnO8, Sr2MgLa2MnO8

---

CaAu2Ge2
Space group I4/mmm (No. 139), 10 atoms in the conventional cell
Cell: a = 4.403 Å, c = 10.268 Å
Ca ×2 at 0.0000 0.0000 0.0000
Ge ×4 at 0.0000 0.0000 0.3820
Au ×4 at 0.0000 0.5000 0.2500
Volume 99.5 Å³ per formula unit, formation energy -186 kJ/mol